Relaxed crystal structures (computed, ±0.03 eV/atom)

### FeOF
Space group P2_1 (No. 4), 24 atoms in the conventional cell
Cell: a = 4.630 Å, b = 4.633 Å, c = 12.042 Å, β = 90.05 °
Fe ×2 at 0.2967 0.9941 0.9371; neighbours 3 O at 1.88–1.89 Å, 3 F at 2.10 Å
Fe ×2 at 0.2726 0.9818 0.1875; neighbours 3 O at 1.89–1.92 Å, 3 F at 2.04–2.09 Å
Fe ×2 at 0.2790 0.9738 0.4382; neighbours 3 O at 1.87–1.92 Å, 3 F at 2.04–2.12 Å
Fe ×2 at 0.2318 0.0572 0.6873; neighbours 3 O at 1.87–1.89 Å, 3 F at 2.09–2.13 Å
O ×2 at 0.4405 0.1859 0.0644; neighbours 3 Fe at 1.88–1.92 Å
O ×2 at 0.4314 0.1938 0.5605; neighbours 3 Fe at 1.87–1.92 Å
O ×2 at 0.4370 0.1967 0.8121; neighbours 3 Fe at 1.89 Å
O ×2 at 0.9259 0.3197 0.6872; neighbours 3 Fe at 1.87–1.92 Å
F ×2 at 0.4708 0.2060 0.3129; neighbours 3 Fe at 2.05–2.13 Å
F ×2 at 0.9566 0.3034 0.1878; neighbours 3 Fe at 2.09 Å
F ×2 at 0.9572 0.3005 0.4357; neighbours 3 Fe at 2.04–2.12 Å
F ×2 at 0.9472 0.2870 0.9392; neighbours 3 Fe at 2.04–2.11 Å
Volume 32.3 Å³ per formula unit, formation energy -2.089 eV/atom

### Fe10O9F11
Space group Pm (No. 6), 30 atoms in the conventional cell
Cell: a = 4.634 Å, b = 15.192 Å, c = 4.635 Å, β = 93.09 °
Fe ×2 at 0.0076 0.3983 0.0095; neighbours 2 O at 1.88–1.90 Å, 4 F at 2.02 Å
Fe ×2 at 0.9575 0.8081 0.9785; neighbours 2 O at 1.84–1.87 Å, 4 F at 2.01–2.09 Å
Fe ×1 at 0.0053 0.0000 0.0546; neighbours 3 O at 1.85–1.91 Å, 3 F at 2.05–2.15 Å
Fe ×1 at 0.5018 0.5000 0.5041; neighbours 4 O at 1.99 Å, 2 F at 2.05 Å
Fe ×2 at 0.5208 0.8985 0.4706; neighbours 3 O at 1.89–1.93 Å, 3 F at 2.04–2.18 Å
Fe ×2 at 0.5108 0.6916 0.5195; neighbours 3 O at 1.88–1.93 Å, 3 F at 2.06–2.17 Å
O ×2 at 0.8054 0.8999 0.1923; neighbours 3 Fe at 1.87–1.91 Å
O ×2 at 0.7075 0.4016 0.7129; neighbours 3 Fe at 1.88–1.99 Å
O ×2 at 0.6791 0.7984 0.6807; neighbours 3 Fe at 1.84–1.93 Å
O ×2 at 0.3019 0.3994 0.3057; neighbours 3 Fe at 1.88–1.99 Å
O ×1 at 0.3193 0.0000 0.3186; neighbours 3 Fe at 1.85–1.92 Å
F ×1 at 0.8110 0.5000 0.2041; neighbours 3 Fe at 2.03–2.05 Å
F ×2 at 0.8019 0.7029 0.1949; neighbours 3 Fe at 2.02–2.08 Å
F ×1 at 0.7206 0.0000 0.7015; neighbours 3 Fe at 2.05–2.07 Å
F ×2 at 0.2900 0.7970 0.2824; neighbours 3 Fe at 2.04–2.17 Å
F ×1 at 0.2002 0.5000 0.8134; neighbours 3 Fe at 2.02–2.05 Å
F ×2 at 0.2006 0.9006 0.7992; neighbours 3 Fe at 2.01–2.18 Å
F ×2 at 0.1878 0.7040 0.8058; neighbours 3 Fe at 2.02–2.09 Å
Volume 325.8 Å³ per formula unit, formation energy -2.107 eV/atom

### Fe3O4F2
Space group Pnnm (No. 58), 18 atoms in the conventional cell
Cell: a = 4.650 Å, b = 13.761 Å, c = 2.930 Å
Fe ×4 at 0.9442 0.1769 0.5000; neighbours 4 O at 1.87–2.01 Å, 2 F at 2.08 Å
Fe ×2 at 0.0000 0.5000 0.5000; neighbours 4 O at 1.89 Å, 2 F at 2.08 Å
O ×4 at 0.1707 0.4359 0.0000; neighbours 3 Fe at 1.89–2.01 Å
O ×4 at 0.2410 0.7659 0.0000; neighbours 3 Fe at 1.87–1.91 Å
F ×4 at 0.1614 0.0992 0.0000; neighbours 3 Fe at 2.08 Å
Volume 93.8 Å³ per formula unit, formation energy -1.798 eV/atom